# Crystal structures (computed, from a machine-learned potential, ±0.05 eV/atom)

Ag
Space group P6_3/mmc (No. 194), 2 atoms in the conventional cell
Cell: a = 2.866 Å, c = 4.708 Å
Ag ×2 at 0.3333 0.6667 0.2500
Volume 16.7 Å³ per formula unit, formation energy 0.004 eV/atom

Ag2Al
Space group Cmcm (No. 63), 12 atoms in the conventional cell
Cell: a = 8.693 Å, b = 4.869 Å, c = 4.578 Å
Al ×4 at 0.0000 0.6825 0.2500
Ag ×8 at 0.6614 0.6863 0.2500
Volume 48.5 Å³ per formula unit, formation energy -0.060 eV/atom

Ag3Al
Space group R3 (No. 146), 60 atoms in the conventional cell
Cell: a = 9.786 Å, c = 11.893 Å
Al ×3 at 0.3333 0.6667 0.9764
Al ×9 at 0.2446 0.3652 0.5621
Al ×3 at 0.0000 0.0000 0.9410
Ag ×9 at 0.8093 0.8687 0.7406
Ag ×9 at 0.0810 0.3215 0.9593
Ag ×9 at 0.1730 0.1662 0.1255
Ag ×9 at 0.1944 0.4739 0.1756
Ag ×9 at 0.4143 0.4594 0.0198
Volume 65.8 Å³ per formula unit, formation energy -0.055 eV/atom

AgAu2Al
Space group P1 (No. 1), 4 atoms in the conventional cell
Cell: a = 2.939 Å, b = 4.736 Å, c = 5.221 Å, α = 93.69 °, β = 103.76 °, γ = 105.67 °
Al ×1 at 0.9019 0.8666 0.9594
Ag ×1 at 0.7565 0.3198 0.2457
Au ×1 at 0.2213 0.9027 0.5005
Au ×1 at 0.1203 0.4110 0.7943
Volume 67.3 Å³ per formula unit, formation energy -0.130 eV/atom

AgBaCuAlO5
Space group P1 (No. 1), 9 atoms in the conventional cell
Cell: a = 3.884 Å, b = 4.315 Å, c = 7.167 Å, α = 92.04 °, β = 104.55 °, γ = 91.66 °
Ba ×1 at 0.0164 0.0031 0.0062
Al ×1 at 0.5682 0.1237 0.5397
Cu ×1 at 0.3463 0.5033 0.7372
Ag ×1 at 0.7450 0.5216 0.2993
O ×1 at 0.2787 0.4449 0.4646
O ×1 at 0.6826 0.0123 0.3244
O ×1 at 0.8477 0.4064 0.7172
O ×1 at 0.3835 0.9609 0.7166
O ×1 at 0.4438 0.5237 0.0069
Volume 116.1 Å³ per formula unit, formation energy -1.597 eV/atom

Cs2AgAlBr6
Space group Fm-3m (No. 225), 40 atoms in the conventional cell
Cell: a = 10.649 Å
Cs ×8 at 0.2500 0.2500 0.7500
Al ×4 at 0.0000 0.0000 0.0000
Ag ×4 at 0.0000 0.5000 0.0000
Br ×24 at 0.7346 0.5000 0.0000
Volume 301.9 Å³ per formula unit, formation energy -1.486 eV/atom

K2AgAlBr6
Space group Fm-3m (No. 225), 40 atoms in the conventional cell
Cell: a = 10.515 Å
K ×8 at 0.7500 0.2500 0.7500
Al ×4 at 0.0000 0.0000 0.5000
Ag ×4 at 0.0000 0.0000 0.0000
Br ×24 at 0.7359 0.0000 0.0000
Volume 290.6 Å³ per formula unit, formation energy -1.381 eV/atom

Na2AgAlBr6
Space group Fm-3m (No. 225), 40 atoms in the conventional cell
Cell: a = 10.470 Å
Na ×8 at 0.7500 0.7500 0.2500
Al ×4 at 0.5000 0.5000 0.5000
Ag ×4 at 0.5000 0.5000 0.0000
Br ×24 at 0.7363 0.0000 0.0000
Volume 286.9 Å³ per formula unit, formation energy -1.186 eV/atom